# SbO3 polymorphs (computed, ±7 meV/atom)

a) P2_1/c, 58.5 Å³ per formula unit, relative energy 0 meV/atom
   Sb: 6 O at 1.91–2.02 Å
   O: 2 Sb at 1.91–2.02 Å
b) Cm, 69.2 Å³ per formula unit, relative energy 23 meV/atom
   Sb: 6 O at 1.89–2.08 Å
   O: 2 Sb at 1.89–2.08 Å

---

# Mixtures of solids and their lowest-energy products at 0 K

Sb2O5 + 3 Cs2O -> 2 Cs3SbO4   −759 ± 30 kJ/mol
PrF3 + SmF3: no products of lower energy found
SnS2 + 2 Na2S -> Na4SnS4   −120 ± 20 kJ/mol
PBr3 + AcBr3: no products of lower energy found
EuBr2 + SiBr4: no products of lower energy found
CuS + Pb -> Cu + PbS   −41 ± 10 kJ/mol

---

# Median bond lengths in relaxed crystals

bond: Sb–O, Sb–O, Sb–O, Sb–O, Sb–O
neighbours: 2, 3, 4, 5, 6
average length, median (Å): 2.05, 2.00, 2.10, 2.06, 1.98
average length, middle 80% (Å): 1.97–2.08, 1.95–2.05, 2.04–2.16, 1.94–2.20, 1.95–2.01
crystals: 15, 353, 280, 82, 1301
example: W5SbO15, La3Sb5O12, NaSbO2, Sb3O14, Mn5SbO12

---

# Mixtures of solids and their lowest-energy products at 0 K

Sb2O5 + WO3: no products of lower energy found

CoF2 + NaF = NaCoF3
Formation energies (kJ/mol): CoF2 -673.1; NaF -576.3; NaCoF3 -1262.8.
ΔE = 1×(-1262.8) − 1×(-673.1) − 1×(-576.3) ≈ -13 ± 4 kJ/mol

PrI3 + Bi: no products of lower energy found

2 CsBr + WBr4 = Cs2WBr6
Formation energies (kJ/mol): CsBr -400; WBr4 -250; Cs2WBr6 -1127.
ΔE = 1×(-1127) − 2×(-400) − 1×(-250) = -77 ± 6 kJ/mol

4 RbF + Be = 2 Rb + Rb2BeF4
Formation energies (kJ/mol): RbF -557.6; Be 0.0; Rb 0.0; Rb2BeF4 -2263.5.
ΔE = 2×(0.0) + 1×(-2263.5) − 4×(-557.6) − 1×(0.0) ≈ -33 ± 17 kJ/mol

BeTe + ZnTe: no products of lower energy found

ScN + Sr3N2: no products of lower energy found

BCl3 + Er = B + ErCl3
Formation energies (kJ/mol): BCl3 -445; Er 0; B 0; ErCl3 -970.
ΔE = 1×(0) + 1×(-970) − 1×(-445) − 1×(0) = -525 ± 10 kJ/mol